# Crystal structures (computed, from a machine-learned potential, ±0.05 eV per atom)

### HgZrH10C6O17
Space group P2_1/c (No. 14), 140 atoms in the conventional cell
Cell: a = 8.827 Å, b = 16.499 Å, c = 9.983 Å, β = 105.31 °
Zr ×4; neighbours 8 O at 2.17–2.21 Å
Hg ×4; neighbours 8 O at 2.32–2.70 Å
H ×4; neighbours 1 O at 0.98 Å
H ×4; neighbours 1 O at 1.00 Å
H ×4; neighbours 1 O at 0.97 Å
H ×4; neighbours 1 O at 0.97 Å
H ×4; neighbours 1 O at 0.98 Å
H ×4; neighbours 1 O at 1.00 Å
H ×4; neighbours 1 O at 0.97 Å
H ×4; neighbours 1 O at 0.98 Å
H ×4; neighbours 1 O at 0.98 Å
H ×4; neighbours 1 O at 0.97 Å
C ×4; neighbours 2 O at 1.24–1.26 Å, 1 C at 1.54 Å
C ×4; neighbours 2 O at 1.24–1.26 Å, 1 C at 1.54 Å
C ×4; neighbours 2 O at 1.23–1.27 Å, 1 C at 1.54 Å
C ×4; neighbours 2 O at 1.23–1.28 Å, 1 C at 1.54 Å
C ×4; neighbours 2 O at 1.23–1.28 Å, 1 C at 1.54 Å
C ×4; neighbours 2 O at 1.24–1.26 Å, 1 C at 1.54 Å
O ×4; neighbours 1 C at 1.24 Å, 2 Hg at 2.39–2.70 Å
O ×4; neighbours 1 C at 1.26 Å, 1 Zr at 2.17 Å
O ×4; neighbours 1 C at 1.26 Å, 1 Zr at 2.20 Å
O ×4; neighbours 1 C at 1.24 Å, 1 Hg at 2.36 Å
O ×4; neighbours 1 C at 1.27 Å, 1 Zr at 2.18 Å
O ×4; neighbours 1 C at 1.23 Å, 1 Hg at 2.47 Å
O ×4; neighbours 1 C at 1.28 Å, 1 Zr at 2.20 Å
O ×4; neighbours 1 C at 1.23 Å, 1 Hg at 2.32 Å
O ×4; neighbours 1 C at 1.28 Å, 1 Zr at 2.20 Å
O ×4; neighbours 1 C at 1.23 Å, 1 Hg at 2.61 Å
O ×4; neighbours 1 C at 1.24 Å, 1 Hg at 2.34 Å
O ×4; neighbours 1 C at 1.26 Å, 1 Zr at 2.21 Å
O ×4; neighbours 2 H at 0.98–1.00 Å, 1 Zr at 2.17 Å
O ×4; neighbours 2 H at 0.97 Å, 1 Hg at 2.54 Å
O ×4; neighbours 2 H at 0.98–1.00 Å, 1 Zr at 2.20 Å
O ×4; neighbours 2 H at 0.97 Å
O ×4; neighbours 2 H at 0.97 Å
Volume 350.6 Å³ per formula unit, formation energy -47.39 eV per formula unit

### KHoRuH8C6N6O4
Space group Cmcm (No. 63), 108 atoms in the conventional cell
Cell: a = 7.402 Å, b = 12.606 Å, c = 14.213 Å
K ×4; neighbours 2 O at 2.85 Å, 6 N at 3.02–3.12 Å
Ho ×4; neighbours 2 O at 2.39 Å, 6 N at 2.40–2.47 Å
H ×8; neighbours 1 O at 0.97 Å
H ×8; neighbours 1 O at 0.97 Å
H ×16; neighbours 1 O at 0.98 Å
Ru ×4; neighbours 6 C at 2.02 Å
C ×16; neighbours 1 N at 1.17 Å, 1 Ru at 2.02 Å
C ×8; neighbours 1 N at 1.17 Å, 1 Ru at 2.03 Å
N ×16; neighbours 1 C at 1.17 Å, 1 Ho at 2.40 Å, 1 K at 3.02 Å
N ×8; neighbours 1 C at 1.17 Å, 1 Ho at 2.47 Å, 1 K at 3.12 Å
O ×8; neighbours 2 H at 0.97 Å
O ×8; neighbours 2 H at 0.98 Å, 1 Ho at 2.39 Å, 1 K at 2.85 Å
Volume 331.6 Å³ per formula unit, formation energy -18.86 eV per formula unit

### HoH9C5N2O8
Space group C2 (No. 5), 50 atoms in the conventional cell
Cell: a = 11.253 Å, b = 7.006 Å, c = 6.485 Å, β = 108.87 °
Ho ×2; neighbours 8 O at 2.29–2.40 Å
H ×4; neighbours 1 N at 1.02 Å
H ×4; neighbours 1 N at 1.01 Å
H ×4; neighbours 1 C at 1.09 Å
H ×4; neighbours 1 C at 1.10 Å
H ×2; neighbours 1 C at 1.09 Å
C ×4; neighbours 1 H at 1.09 Å, 1 O at 1.25 Å, 1 N at 1.31 Å
C ×4; neighbours 1 H at 1.10 Å, 2 O at 1.25–1.26 Å
C ×2; neighbours 1 H at 1.09 Å, 2 O at 1.26 Å
N ×4; neighbours 2 H at 1.01 Å, 1 C at 1.31 Å
O ×4; neighbours 1 C at 1.25 Å, 1 Ho at 2.34 Å
O ×4; neighbours 1 C at 1.26 Å, 1 Ho at 2.40 Å
O ×4; neighbours 1 C at 1.26 Å, 1 Ho at 2.29 Å
O ×4; neighbours 1 C at 1.25 Å, 1 Ho at 2.40 Å
Volume 241.9 Å³ per formula unit, formation energy -27.31 eV per formula unit